# Mg14VCO16 polymorphs (computed, ±7 meV/atom)

1) Pmm2, 299.7 Å³ per formula unit, relative energy 24 meV/atom; a = 8.447 Å, b = 8.638 Å, c = 4.108 Å
   Mg: 6 O at 1.97–2.27 Å
   V: 6 O at 1.90–2.11 Å
   C: 1 O at 1.31 Å
   O: 4 to 6 Mg at 1.97–2.27 Å, 0 to 2 V at 1.90–2.11 Å, 0 to 1 C at 1.31 Å
2) P4mm, 300.7 Å³ per formula unit, relative energy 0 meV/atom; a = 8.516 Å, c = 4.147 Å
   Mg: 6 O at 2.00–2.32 Å
   V: 6 O at 2.07–2.14 Å
   C: 1 O at 1.21 Å
   O: 4 to 6 Mg at 2.00–2.32 Å, 0 to 2 V at 2.07–2.14 Å, 0 to 1 C at 1.21 Å


# Relaxed crystal structure (±5 kJ/mol per atom)

### CoV2H4C4N2O6
Space group Pnna (No. 52), 76 atoms in the conventional cell
Cell: a = 10.215 Å, b = 11.527 Å, c = 7.435 Å
V ×8; neighbours 4 O at 1.65–1.79 Å
Co ×4; neighbours 4 O at 2.04–2.07 Å, 2 N at 2.15 Å
H ×8; neighbours 1 C at 1.08 Å
H ×8; neighbours 1 C at 1.08 Å
C ×8; neighbours 1 H at 1.08 Å, 1 N at 1.34 Å, 1 C at 1.39 Å
C ×8; neighbours 1 H at 1.08 Å, 1 N at 1.34 Å, 1 C at 1.39 Å
N ×8; neighbours 2 C at 1.34 Å, 1 Co at 2.15 Å
O ×8; neighbours 1 V at 1.65 Å, 1 Co at 2.07 Å
O ×4; neighbours 2 V at 1.79 Å
O ×8; neighbours 1 V at 1.65 Å, 1 Co at 2.04 Å
O ×4; neighbours 2 V at 1.79 Å
Volume 218.9 Å³ per formula unit, formation energy -1798 kJ/mol


# Relaxed crystal structures (±0.05 eV per atom)

Li2VC2O6
Space group Fdd2 (No. 43), 176 atoms in the conventional cell
Cell: a = 14.835 Å, b = 14.891 Å, c = 9.561 Å
Li ×16 at 0.4103 0.6602 0.3766; neighbours 4 O at 1.93–1.98 Å
Li ×16 at 0.1293 0.3799 0.3765; neighbours 4 O at 1.87–2.08 Å
V ×16 at 0.5155 0.7345 0.6264; neighbours 6 O at 2.09–2.14 Å
C ×16 at 0.3791 0.3327 0.8922; neighbours 3 O at 1.27–1.29 Å
C ×16 at 0.6667 0.3796 0.1108; neighbours 3 O at 1.27–1.29 Å
O ×16 at 0.1755 0.3858 0.7425; neighbours 1 C at 1.27 Å, 1 Li at 1.93 Å, 1 V at 2.14 Å
O ×16 at 0.4166 0.2760 0.9762; neighbours 1 C at 1.29 Å, 2 Li at 1.97–2.08 Å, 1 V at 2.14 Å
O ×16 at 0.4159 0.6467 0.6990; neighbours 1 C at 1.28 Å, 1 Li at 1.87 Å, 1 V at 2.09 Å
O ×16 at 0.3853 0.3240 0.7604; neighbours 1 C at 1.27 Å, 1 Li at 1.93 Å, 1 V at 2.14 Å
O ×16 at 0.6028 0.3344 0.0539; neighbours 1 C at 1.28 Å, 1 Li at 1.87 Å, 1 V at 2.09 Å
O ×16 at 0.2233 0.4175 0.5268; neighbours 1 C at 1.29 Å, 2 Li at 1.98–2.08 Å, 1 V at 2.14 Å
Volume 132.0 Å³ per formula unit, formation energy -21.29 eV per formula unit

MgEu2S4
Space group Fd-3m (No. 227), 56 atoms in the conventional cell, origin choice 2
Cell: a = 11.210 Å
Eu ×16 at 0.7500 0.0000 0.7500; neighbours 6 S at 2.76 Å
Mg ×8 at 0.3750 0.8750 0.8750; neighbours 4 S at 2.49 Å
S ×32 at 0.7534 0.7534 0.7534; neighbours 1 Mg at 2.49 Å, 3 Eu at 2.76 Å
Volume 176.1 Å³ per formula unit, formation energy -13.06 eV per formula unit

MgHo5Mo2O12
Space group P1 (No. 1), 20 atoms in the conventional cell
Cell: a = 5.710 Å, b = 6.767 Å, c = 7.481 Å, α = 105.75 °, β = 91.90 °, γ = 111.74 °
Ho ×1 at 0.3131 0.6040 0.6487; neighbours 7 O at 2.22–2.40 Å
Ho ×1 at 0.6582 0.3579 0.3324; neighbours 7 O at 2.26–2.56 Å
Ho ×1 at 0.2784 0.6297 0.1878; neighbours 8 O at 2.25–3.22 Å
Ho ×1 at 0.6732 0.3476 0.8408; neighbours 7 O at 2.19–2.48 Å
Ho ×1 at 0.9895 0.0348 0.4971; neighbours 6 O at 2.15–2.48 Å
Mg ×1 at 0.8733 0.6949 0.6741; neighbours 6 O at 1.96–2.39 Å
Mo ×1 at 0.7962 0.9949 0.0044; neighbours 6 O at 1.94–2.15 Å, 1 Mo at 2.43 Å
Mo ×1 at 0.2250 0.0036 0.0022; neighbours 6 O at 1.99–2.17 Å, 1 Mo at 2.43 Å
O ×1 at 0.8980 0.3324 0.0952; neighbours 1 Mo at 2.04 Å, 3 Ho at 2.27–2.31 Å
O ×1 at 0.4151 0.3528 0.0848; neighbours 1 Mo at 2.10 Å, 3 Ho at 2.25–2.38 Å
O ×1 at 0.0948 0.6583 0.8990; neighbours 1 Mo at 2.07 Å, 1 Mg at 2.19 Å, 3 Ho at 2.31–2.47 Å
O ×1 at 0.6305 0.6656 0.8644; neighbours 1 Mo at 2.02 Å, 1 Mg at 2.02 Å, 3 Ho at 2.22–3.20 Å
O ×1 at 0.0835 0.6960 0.4509; neighbours 1 Mg at 2.09 Å, 4 Ho at 2.30–2.56 Å
O ×1 at 0.6077 0.6880 0.4576; neighbours 1 Mg at 2.16 Å, 4 Ho at 2.26–2.56 Å
O ×1 at 0.8840 0.3320 0.5772; neighbours 4 Ho at 2.24–2.39 Å, 1 Mg at 2.39 Å
O ×1 at 0.3806 0.2891 0.5609; neighbours 4 Ho at 2.19–2.48 Å
O ×1 at 0.0045 0.9718 0.2013; neighbours 2 Mo at 1.94–1.99 Å, 2 Ho at 2.15–3.22 Å
O ×1 at 0.0058 0.0197 0.7884; neighbours 1 Mg at 1.96 Å, 2 Mo at 2.05 Å, 1 Ho at 2.21 Å
O ×1 at 0.5110 0.9813 0.1861; neighbours 2 Mo at 2.15–2.17 Å, 2 Ho at 2.26–2.29 Å
O ×1 at 0.5006 0.9937 0.8226; neighbours 2 Mo at 2.11–2.13 Å, 2 Ho at 2.19–2.40 Å
Volume 255.5 Å³ per formula unit, formation energy -63.37 eV per formula unit

RbF2
Space group P4_2/mnm (No. 136), 6 atoms in the conventional cell
Cell: a = 5.087 Å, c = 5.279 Å
Rb ×2 at 0.0000 0.0000 0.0000; neighbours 6 F at 2.66–2.80 Å
F ×4 at 0.3693 0.3693 0.0000; neighbours 3 Rb at 2.66–2.80 Å
Volume 68.3 Å³ per formula unit, formation energy -5.38 eV per formula unit

SF6
Space group P-3m1 (No. 164), 21 atoms in the conventional cell
Cell: a = 8.098 Å, c = 4.609 Å
S ×2 at 0.6667 0.3333 0.4465; neighbours 6 F at 1.56 Å
S ×1 at 0.0000 0.0000 0.0000; neighbours 6 F at 1.56 Å
F ×6 at 0.2426 0.7574 0.3583; neighbours 1 S at 1.56 Å
F ×6 at 0.0907 0.9093 0.8049; neighbours 1 S at 1.56 Å
F ×6 at 0.4240 0.5760 0.7487; neighbours 1 S at 1.56 Å
Volume 87.2 Å³ per formula unit, formation energy -13.16 eV per formula unit

MgAuO2
Space group Cmmm (No. 65), 16 atoms in the conventional cell
Cell: a = 5.620 Å, b = 11.177 Å, c = 3.001 Å
Mg ×4 at 0.7500 0.2500 0.5000; neighbours 6 O at 2.05–2.17 Å
Au ×2 at 0.5000 0.0000 0.0000; neighbours 4 O at 1.99 Å
Au ×2 at 0.0000 0.0000 0.0000; neighbours 2 O at 2.09 Å
O ×4 at 0.0000 0.3834 0.5000; neighbours 2 Au at 1.99 Å, 2 Mg at 2.05 Å
O ×4 at 0.0000 0.1867 0.0000; neighbours 1 Au at 2.09 Å, 4 Mg at 2.17 Å
Volume 47.1 Å³ per formula unit, formation energy -6.07 eV per formula unit

Li2Cr3TiO8
Space group P1 (No. 1), 14 atoms in the conventional cell
Cell: a = 5.775 Å, b = 5.801 Å, c = 5.810 Å, α = 118.20 °, β = 119.60 °, γ = 90.68 °
Li ×1 at 0.0488 0.5013 0.0800; neighbours 5 O at 1.94–2.34 Å
Li ×1 at 0.5091 0.5091 0.0244; neighbours 6 O at 2.10–2.38 Å
Ti ×1 at 0.9757 0.9624 0.9562; neighbours 6 O at 1.86–2.13 Å
Cr ×1 at 0.4969 0.9991 0.9924; neighbours 6 O at 1.97–2.00 Å
Cr ×1 at 0.0033 0.0053 0.4989; neighbours 6 O at 1.95–1.99 Å
Cr ×1 at 0.4916 0.0280 0.5009; neighbours 6 O at 1.81–2.05 Å
O ×1 at 0.7225 0.1970 0.4581; neighbours 3 Cr at 1.82–1.97 Å
O ×1 at 0.7652 0.7833 0.0294; neighbours 1 Ti at 1.91 Å, 2 Cr at 1.98–2.00 Å, 2 Li at 2.14–2.34 Å
O ×1 at 0.2584 0.7838 0.0300; neighbours 1 Ti at 1.92 Å, 2 Cr at 1.99–2.00 Å, 2 Li at 2.16–2.23 Å
O ×1 at 0.7514 0.7888 0.5191; neighbours 1 Ti at 1.86 Å, 2 Cr at 1.99–2.05 Å, 1 Li at 2.10 Å
O ×1 at 0.2382 0.2134 0.4615; neighbours 2 Cr at 1.81–1.96 Å, 1 Ti at 2.13 Å, 1 Li at 2.38 Å
O ×1 at 0.7364 0.2175 0.9623; neighbours 2 Cr at 1.96–1.99 Å, 2 Li at 2.02–2.16 Å, 1 Ti at 2.04 Å
O ×1 at 0.2282 0.2105 0.9615; neighbours 2 Cr at 1.95–1.98 Å, 2 Li at 2.01–2.12 Å, 1 Ti at 2.02 Å
O ×1 at 0.2745 0.8005 0.5252; neighbours 3 Cr at 1.91–1.98 Å, 1 Li at 1.94 Å
Volume 141.3 Å³ per formula unit, formation energy -34.18 eV per formula unit

Mg3Y7Ge8
Space group P2_1 (No. 4), 36 atoms in the conventional cell
Cell: a = 7.676 Å, b = 7.071 Å, c = 14.490 Å, β = 90.04 °
Y ×2 at 0.4329 0.4928 0.3465; neighbours 7 Ge at 2.95–3.24 Å, 4 Mg at 3.41–4.08 Å, 7 Y at 3.61–4.43 Å
Y ×2 at 0.0675 0.5097 0.8432; neighbours 7 Ge at 2.94–3.29 Å, 3 Mg at 3.43–3.86 Å, 8 Y at 3.62–4.57 Å
Y ×2 at 0.0660 0.5071 0.1585; neighbours 7 Ge at 2.95–3.24 Å, 3 Mg at 3.46–3.55 Å, 8 Y at 3.66–4.57 Å
Y ×2 at 0.4328 0.4919 0.6523; neighbours 7 Ge at 2.97–3.25 Å, 3 Mg at 3.44–3.65 Å, 8 Y at 3.61–4.43 Å
Y ×2 at 0.5728 0.6715 0.8739; neighbours 6 Ge at 2.82–3.05 Å, 2 Mg at 3.33–3.42 Å, 8 Y at 3.61–4.07 Å
Y ×2 at 0.5746 0.6690 0.1250; neighbours 6 Ge at 2.83–3.03 Å, 2 Mg at 3.32–3.41 Å, 8 Y at 3.61–4.10 Å
Y ×2 at 0.9294 0.3318 0.6203; neighbours 6 Ge at 2.81–3.02 Å, 5 Mg at 3.26–3.75 Å, 5 Y at 3.62–4.05 Å
Mg ×2 at 0.2636 0.1586 0.5018; neighbours 5 Ge at 2.74–3.09 Å, 6 Y at 3.26–3.51 Å, 2 Mg at 3.30–3.39 Å
Mg ×2 at 0.2311 0.8390 0.0012; neighbours 5 Ge at 2.69–3.20 Å, 8 Y at 3.32–3.51 Å
Mg ×2 at 0.9265 0.3252 0.3742; neighbours 6 Ge at 2.74–3.04 Å, 2 Mg at 3.30–3.39 Å, 8 Y at 3.55–4.08 Å
Ge ×2 at 0.7171 0.3300 0.2178; neighbours 1 Ge at 2.64 Å, 2 Mg at 2.78–3.20 Å, 6 Y at 2.82–3.25 Å
Ge ×2 at 0.7874 0.6719 0.7100; neighbours 1 Ge at 2.70 Å, 2 Mg at 2.74–3.09 Å, 6 Y at 2.89–3.24 Å
Ge ×2 at 0.7858 0.6665 0.2883; neighbours 1 Ge at 2.64 Å, 6 Y at 2.81–3.29 Å, 2 Mg at 2.92–3.07 Å
Ge ×2 at 0.7160 0.3294 0.7836; neighbours 1 Ge at 2.70 Å, 7 Y at 2.83–3.24 Å, 1 Mg at 3.14 Å
Ge ×2 at 0.6105 0.2876 0.4997; neighbours 1 Ge at 2.57 Å, 3 Mg at 2.80–3.04 Å, 5 Y at 2.97–3.07 Å
Ge ×2 at 0.8880 0.7128 0.0000; neighbours 1 Ge at 2.57 Å, 2 Mg at 2.78–2.80 Å, 6 Y at 3.02–3.12 Å
Ge ×2 at 0.1549 0.5280 0.5001; neighbours 1 Ge at 2.57 Å, 3 Mg at 2.74–2.91 Å, 4 Y at 2.82–3.09 Å
Ge ×2 at 0.3407 0.4773 0.0000; neighbours 1 Ge at 2.57 Å, 1 Mg at 2.69 Å, 6 Y at 2.89–3.13 Å
Volume 393.2 Å³ per formula unit, formation energy -15.17 eV per formula unit


# Relaxed crystal structure (±0.03 eV per atom)

### Na6V2C4PO16
Space group C2/c (No. 15), 116 atoms in the conventional cell
Cell: a = 13.876 Å, b = 13.392 Å, c = 9.758 Å, β = 134.13 °
Na ×8; neighbours 7 O at 2.35–2.97 Å
Na ×4; neighbours 6 O at 2.32–2.50 Å
Na ×8; neighbours 8 O at 2.31–3.03 Å
Na ×4; neighbours 6 O at 2.30–2.45 Å
V ×4; neighbours 6 O at 2.12 Å
V ×4; neighbours 6 O at 1.99–2.02 Å
P ×4; neighbours 4 O at 1.54 Å
C ×8; neighbours 3 O at 1.27–1.30 Å
C ×8; neighbours 3 O at 1.27–1.30 Å
O ×8; neighbours 1 C at 1.28 Å, 1 V at 2.02 Å, 2 Na at 2.40–2.89 Å
O ×8; neighbours 1 C at 1.27 Å, 1 V at 2.13 Å, 3 Na at 2.45–3.01 Å
O ×8; neighbours 1 C at 1.30 Å, 1 V at 2.00 Å, 2 Na at 2.35–2.64 Å
O ×8; neighbours 1 C at 1.30 Å, 1 V at 1.99 Å, 2 Na at 2.31–2.50 Å
O ×8; neighbours 1 P at 1.54 Å, 4 Na at 2.33–2.54 Å
O ×8; neighbours 1 P at 1.55 Å, 4 Na at 2.32–2.54 Å
O ×8; neighbours 1 C at 1.28 Å, 1 V at 2.12 Å, 3 Na at 2.30–3.03 Å
O ×8; neighbours 1 C at 1.27 Å, 1 V at 2.12 Å, 1 Na at 2.32 Å
Volume 325.4 Å³ per formula unit, formation energy -60.22 eV per formula unit